# Crystal structures (computed, ±5 kJ/mol per atom)

### Ni4RuN4
Space group P-1 (No. 2), 18 atoms in the conventional cell
Cell: a = 4.726 Å, b = 4.739 Å, c = 8.558 Å, α = 79.50 °, β = 78.55 °, γ = 78.86 °
Ni ×2 at 0.2064 0.1807 0.2060; neighbours 4 N at 1.90–1.94 Å
Ni ×2 at 0.2939 0.8209 0.9983; neighbours 4 N at 1.86–1.95 Å
Ni ×2 at 0.3247 0.8694 0.5958; neighbours 3 N at 1.88–1.94 Å
Ni ×2 at 0.8770 0.3233 0.5930; neighbours 3 N at 1.87–2.02 Å
Ru ×2 at 0.3274 0.3202 0.7834; neighbours 4 N at 1.91–1.95 Å
N ×2 at 0.0755 0.5890 0.6496; neighbours 4 Ni at 1.88–2.02 Å, 1 Ru at 1.94 Å
N ×2 at 0.1083 0.2060 0.9948; neighbours 3 Ni at 1.86–1.93 Å, 1 Ru at 1.94 Å
N ×2 at 0.5409 0.5343 0.8743; neighbours 1 Ru at 1.91 Å, 3 Ni at 1.92–1.95 Å
N ×2 at 0.4041 0.9230 0.3617; neighbours 4 Ni at 1.87–1.94 Å, 1 Ru at 1.95 Å
Volume 91.1 Å³ per formula unit, formation energy 371 kJ/mol

### NiN4S4
Space group P2_1/c (No. 14), 72 atoms in the conventional cell
Cell: a = 12.416 Å, b = 12.524 Å, c = 8.532 Å, β = 90.24 °
Ni ×4 at 0.6953 0.6276 0.3408; neighbours 2 N at 1.84 Å, 2 S at 2.10 Å
Ni ×4 at 0.1981 0.6230 0.8465; neighbours 2 N at 1.85 Å, 2 S at 2.11 Å
S ×4 at 0.6514 0.6117 0.5778; neighbours 1 N at 1.63 Å, 1 Ni at 2.11 Å
S ×4 at 0.8619 0.6636 0.5742; neighbours 2 N at 1.53–1.62 Å
S ×4 at 0.5303 0.6085 0.2924; neighbours 1 N at 1.62 Å, 1 Ni at 2.10 Å
S ×4 at 0.6322 0.6041 0.0140; neighbours 2 N at 1.54–1.62 Å
S ×4 at 0.0326 0.6225 0.8995; neighbours 1 N at 1.62 Å, 1 Ni at 2.11 Å
S ×4 at 0.1392 0.6101 0.1752; neighbours 2 N at 1.53–1.62 Å
S ×4 at 0.1510 0.6169 0.6088; neighbours 1 N at 1.63 Å, 1 Ni at 2.11 Å
S ×4 at 0.3614 0.6705 0.6136; neighbours 2 N at 1.53–1.62 Å
N ×4 at 0.8350 0.6591 0.3988; neighbours 1 S at 1.53 Å, 1 Ni at 1.84 Å
N ×4 at 0.7597 0.6327 0.6818; neighbours 2 S at 1.62 Å
N ×4 at 0.7258 0.6208 0.1297; neighbours 1 S at 1.54 Å, 1 Ni at 1.84 Å
N ×4 at 0.5177 0.5991 0.1037; neighbours 2 S at 1.62 Å
N ×4 at 0.2317 0.6124 0.0572; neighbours 1 S at 1.53 Å, 1 Ni at 1.85 Å
N ×4 at 0.0226 0.6184 0.0889; neighbours 2 S at 1.62 Å
N ×4 at 0.3379 0.6538 0.7881; neighbours 1 S at 1.53 Å, 1 Ni at 1.85 Å
N ×4 at 0.2570 0.6467 0.5053; neighbours 2 S at 1.62–1.63 Å
Volume 165.8 Å³ per formula unit, formation energy 550 kJ/mol

### Ni3SbN
Space group Pm-3m (No. 221), 5 atoms in the conventional cell
Cell: a = 3.912 Å
Ni ×3 at 0.5000 0.0000 0.0000; neighbours 2 N at 1.96 Å, 4 Sb at 2.77 Å
Sb ×1 at 0.5000 0.5000 0.5000; neighbours 12 Ni at 2.77 Å
N ×1 at 0.0000 0.0000 0.0000; neighbours 6 Ni at 1.96 Å
Volume 59.9 Å³ per formula unit, formation energy -3 kJ/mol

### Ni4N2Se3
Space group Pnma (No. 62), 36 atoms in the conventional cell
Cell: a = 5.959 Å, b = 9.998 Å, c = 8.351 Å
Ni ×4 at 0.4608 0.7500 0.8319; neighbours 2 N at 1.87 Å, 2 Se at 2.35 Å
Ni ×4 at 0.7719 0.7500 0.4086; neighbours 2 N at 1.83 Å, 2 Se at 2.29–2.40 Å
Ni ×8 at 0.7085 0.9590 0.0709; neighbours 2 N at 1.90 Å, 4 Se at 2.40–2.50 Å
Se ×4 at 0.8769 0.7500 0.1454; neighbours 4 Ni at 2.29–2.40 Å
Se ×8 at 0.5626 0.0561 0.3260; neighbours 4 Ni at 2.35–2.50 Å
N ×8 at 0.5600 0.1204 0.0073; neighbours 4 Ni at 1.83–1.92 Å
Volume 124.4 Å³ per formula unit, formation energy 77 kJ/mol

### NiSi7N10
Space group Pc (No. 7), 36 atoms in the conventional cell
Cell: a = 6.618 Å, b = 6.845 Å, c = 9.626 Å, β = 105.17 °
Si ×2 at 0.5388 0.4805 0.8207; neighbours 4 N at 1.68–1.85 Å, 1 Si at 2.56 Å
Si ×2 at 0.3444 0.5204 0.0166; neighbours 4 N at 1.67–1.79 Å, 1 Si at 2.56 Å
Si ×2 at 0.1125 0.9000 0.0734; neighbours 4 N at 1.70–1.76 Å
Si ×2 at 0.6605 0.8583 0.9915; neighbours 4 N at 1.69–1.75 Å
Si ×2 at 0.8438 0.1177 0.8110; neighbours 4 N at 1.69–1.80 Å
Si ×2 at 0.2995 0.1187 0.8819; neighbours 4 N at 1.70–1.74 Å
Si ×2 at 0.4862 0.8661 0.6858; neighbours 4 N at 1.70–1.73 Å
Ni ×2 at 0.0015 0.4066 0.6991; neighbours 4 N at 2.05–2.27 Å
N ×2 at 0.7467 0.3454 0.8113; neighbours 2 Si at 1.68 Å, 1 Ni at 2.27 Å
N ×2 at 0.5509 0.6339 0.9672; neighbours 3 Si at 1.69–1.74 Å
N ×2 at 0.3044 0.3701 0.8592; neighbours 3 Si at 1.74–1.85 Å, 1 Ni at 2.20 Å
N ×2 at 0.1498 0.6596 0.0426; neighbours 2 Si at 1.67–1.70 Å, 1 Ni at 2.05 Å
N ×2 at 0.2914 0.0058 0.7230; neighbours 3 Si at 1.70–1.73 Å
N ×2 at 0.4429 0.6209 0.6678; neighbours 3 Si at 1.70–1.73 Å
N ×2 at 0.8858 0.8754 0.1342; neighbours 3 Si at 1.75–1.80 Å, 1 Ni at 2.11 Å
N ×2 at 0.0782 0.0700 0.9365; neighbours 3 Si at 1.71–1.73 Å
N ×2 at 0.7023 0.9127 0.8256; neighbours 3 Si at 1.71–1.73 Å
N ×2 at 0.5027 0.0426 0.0220; neighbours 3 Si at 1.71 Å
Volume 210.4 Å³ per formula unit, formation energy -1611 kJ/mol

### Ni2Si5N8
Space group Pbca (No. 61), 120 atoms in the conventional cell
Cell: a = 9.658 Å, b = 13.204 Å, c = 10.490 Å
Si ×8 at 0.2663 0.8427 0.0994; neighbours 4 N at 1.70–1.73 Å
Si ×8 at 0.2603 0.7214 0.3348; neighbours 4 N at 1.73–1.75 Å
Si ×8 at 0.5201 0.8403 0.2461; neighbours 4 N at 1.71–1.73 Å
Si ×8 at 0.4977 0.7836 0.5137; neighbours 4 N at 1.69–1.73 Å
Si ×8 at 0.3553 0.9599 0.6714; neighbours 4 N at 1.72–1.74 Å
Ni ×8 at 0.3737 0.0077 0.4131; neighbours 5 N at 2.07–2.32 Å
Ni ×8 at 0.4079 0.0558 0.1427; neighbours 3 N at 1.93–2.02 Å
N ×8 at 0.2445 0.0300 0.5742; neighbours 2 Si at 1.70–1.74 Å, 2 Ni at 1.99–2.12 Å
N ×8 at 0.4535 0.9029 0.5555; neighbours 2 Si at 1.69–1.72 Å, 2 Ni at 2.07–2.18 Å
N ×8 at 0.2368 0.8969 0.7679; neighbours 2 Si at 1.73 Å, 2 Ni at 2.02–2.25 Å
N ×8 at 0.5233 0.9698 0.2468; neighbours 2 Si at 1.71 Å, 2 Ni at 1.93–2.32 Å
N ×8 at 0.3568 0.7089 0.4739; neighbours 3 Si at 1.72–1.74 Å
N ×8 at 0.6021 0.7766 0.1242; neighbours 3 Si at 1.72–1.75 Å
N ×8 at 0.3478 0.8064 0.2390; neighbours 3 Si at 1.72 Å
N ×8 at 0.6008 0.7945 0.3811; neighbours 3 Si at 1.72–1.73 Å
Volume 167.2 Å³ per formula unit, formation energy -1130 kJ/mol